Crystal structures (calculated, from a machine-learned potential, ±0.05 eV per atom)

Ba3TiTa4O15
Space group Pc (No. 7), 46 atoms in the conventional cell
Cell: a = 3.974 Å, b = 12.547 Å, c = 12.496 Å, β = 90.16 °
Ba ×2 at 0.7047 0.2475 0.5052; neighbours 12 O at 2.72–2.85 Å
Ba ×2 at 0.7085 0.0674 0.1642; neighbours 14 O at 2.72–3.53 Å
Ba ×2 at 0.7092 0.4047 0.8141; neighbours 14 O at 2.72–3.63 Å
Ta ×2 at 0.2242 0.2499 0.9965; neighbours 6 O at 1.88–2.10 Å
Ta ×2 at 0.2153 0.3249 0.2847; neighbours 6 O at 1.91–2.08 Å
Ta ×2 at 0.2099 0.4619 0.5737; neighbours 6 O at 1.93–2.05 Å
Ta ×2 at 0.2076 0.0361 0.4227; neighbours 6 O at 1.94–2.06 Å
Ti ×2 at 0.2386 0.1712 0.7132; neighbours 6 O at 1.76–2.22 Å
O ×2 at 0.1950 0.9700 0.2824; neighbours 1 Ta at 1.94 Å, 1 Ti at 1.98 Å, 2 Ba at 2.72–2.80 Å
O ×2 at 0.1932 0.5337 0.7186; neighbours 2 Ta at 1.96–2.02 Å, 2 Ba at 2.79–2.87 Å
O ×2 at 0.1913 0.1080 0.5705; neighbours 1 Ti at 1.96 Å, 1 Ta at 2.06 Å, 4 Ba at 2.73–3.23 Å
O ×2 at 0.1926 0.3887 0.4343; neighbours 2 Ta at 1.97–2.04 Å, 4 Ba at 2.77–3.63 Å
O ×2 at 0.1924 0.3224 0.6449; neighbours 1 Ta at 1.96 Å, 1 Ti at 2.09 Å, 4 Ba at 2.77–3.12 Å
O ×2 at 0.1926 0.1824 0.3625; neighbours 2 Ta at 1.98–2.04 Å, 4 Ba at 2.76–3.53 Å
O ×2 at 0.1913 0.9068 0.5081; neighbours 2 Ta at 1.94–1.98 Å, 2 Ba at 2.76–2.85 Å
O ×2 at 0.1875 0.5945 0.4913; neighbours 2 Ta at 1.96 Å, 2 Ba at 2.91–3.04 Å
O ×2 at 0.1887 0.2528 0.8443; neighbours 1 Ta at 1.91 Å, 1 Ti at 1.94 Å, 2 Ba at 2.72–2.84 Å
O ×2 at 0.1892 0.2412 0.1576; neighbours 2 Ta at 1.91–2.02 Å, 2 Ba at 2.90–3.00 Å
O ×2 at 0.6960 0.2490 0.0018; neighbours 2 Ta at 1.88–2.10 Å, 2 Ba at 3.05 Å
O ×2 at 0.6805 0.1734 0.7095; neighbours 2 Ti at 1.76–2.22 Å, 3 Ba at 2.72–3.19 Å
O ×2 at 0.6941 0.3275 0.2951; neighbours 2 Ta at 1.91–2.08 Å, 2 Ba at 2.81–3.37 Å
O ×2 at 0.6941 0.4591 0.5805; neighbours 2 Ta at 1.93–2.05 Å, 2 Ba at 2.82–3.00 Å
O ×2 at 0.6946 0.0423 0.4245; neighbours 2 Ta at 1.94–2.04 Å, 3 Ba at 2.77–3.30 Å
Volume 311.6 Å³ per formula unit, formation energy −76.31 eV per formula unit

RbBO2
Space group R-3c (No. 167), 72 atoms in the conventional cell
Cell: a = 13.082 Å, c = 7.654 Å
Rb ×18 at 0.1048 0.3333 0.0833; neighbours 7 O at 2.88–2.98 Å
B ×18 at 0.7769 0.3333 0.0833; neighbours 3 O at 1.31–1.41 Å
O ×18 at 0.5440 0.8773 0.9167; neighbours 1 B at 1.31 Å, 5 Rb at 2.89–2.98 Å
O ×18 at 0.7722 0.3333 0.5833; neighbours 2 B at 1.41 Å, 2 Rb at 2.88 Å
Volume 63.0 Å³ per formula unit, formation energy −10.22 eV per formula unit
Same arrangement of atoms: RbBS2, KBO2, CsBO2

LiSnHPO5
Space group P1 (No. 1), 18 atoms in the conventional cell
Cell: a = 6.155 Å, b = 6.658 Å, c = 7.440 Å, α = 74.29 °, β = 68.66 °, γ = 88.62 °
Li ×1 at 0.6436 0.3103 0.9785; neighbours 4 O at 1.87–2.07 Å
Li ×1 at 0.2611 0.6097 0.9683; neighbours 4 O at 1.94–2.30 Å
Sn ×1 at 0.2226 0.9840 0.2765; neighbours 4 O at 2.05–2.83 Å
Sn ×1 at 0.8104 0.8566 0.1082; neighbours 6 O at 1.96–2.90 Å
P ×1 at 0.6971 0.5991 0.5795; neighbours 1 H at 1.39 Å, 3 O at 1.49–1.62 Å
P ×1 at 0.5311 0.5264 0.3038; neighbours 1 H at 1.41 Å, 2 O at 1.49–1.63 Å
H ×1 at 0.9288 0.5605 0.5479; neighbours 1 P at 1.39 Å
H ×1 at 0.3214 0.6052 0.4078; neighbours 1 P at 1.41 Å
O ×1 at 0.0921 0.6915 0.7814; neighbours 1 O at 1.33 Å, 1 Li at 1.98 Å, 1 Sn at 2.90 Å
O ×1 at 0.5597 0.5414 0.7999; neighbours 1 P at 1.49 Å, 2 Li at 1.94 Å
O ×1 at 0.5559 0.0185 0.0643; neighbours 1 Li at 1.90 Å, 2 Sn at 1.96–2.05 Å
O ×1 at 0.9460 0.2042 0.0183; neighbours 1 O at 1.32 Å, 1 Li at 2.07 Å, 1 Sn at 2.31 Å
O ×1 at 0.6788 0.8120 0.4495; neighbours 1 P at 1.51 Å, 1 Sn at 2.30 Å
O ×1 at 0.6205 0.4298 0.4878; neighbours 2 P at 1.62 Å
O ×1 at 0.9310 0.8279 0.8089; neighbours 1 O at 1.33 Å, 1 Sn at 2.14 Å
O ×1 at 0.1129 0.7956 0.1321; neighbours 1 Li at 1.95 Å, 2 Sn at 1.96–2.12 Å
O ×1 at 0.4705 0.3617 0.2242; neighbours 1 P at 1.49 Å, 1 Li at 1.87 Å, 1 Sn at 2.83 Å
O ×1 at 0.1169 0.2657 0.0631; neighbours 1 O at 1.32 Å, 1 Li at 2.30 Å, 1 Sn at 2.35 Å
Volume 136.2 Å³ per formula unit, formation energy −11.39 eV per formula unit

CaGdAlO4
Space group I4mm (No. 107), 14 atoms in the conventional cell
Cell: a = 3.638 Å, c = 11.892 Å
Ca ×2 at 0.5000 0.5000 0.1427; neighbours 9 O at 2.26–2.59 Å
Gd ×2 at 0.0000 0.0000 0.3583; neighbours 9 O at 2.26–2.59 Å
Al ×2 at 0.0000 0.0000 0.0066; neighbours 6 O at 1.82–2.07 Å
O ×2 at 0.5000 0.5000 0.3327; neighbours 1 Al at 2.07 Å, 1 Ca at 2.26 Å, 4 Gd at 2.59 Å
O ×2 at 0.0000 0.0000 0.1683; neighbours 1 Al at 1.92 Å, 1 Gd at 2.26 Å, 4 Ca at 2.59 Å
O ×4 at 0.5000 0.0000 0.4956; neighbours 2 Al at 1.82 Å, 2 Gd at 2.44 Å, 2 Ca at 2.52 Å
Volume 78.7 Å³ per formula unit, formation energy −25.15 eV per formula unit
Same arrangement of atoms: CaCoPrO4, SrEuAlO4, CaCoNdO4, SrPrVO4

Mn2CoSi
Space group F-43m (No. 216), 16 atoms in the conventional cell
Cell: a = 5.644 Å
Mn ×4 at 0.5000 0.5000 0.5000; neighbours 4 Co at 2.44 Å, 4 Mn at 2.44 Å, 6 Si at 2.82 Å
Mn ×4 at 0.2500 0.2500 0.2500; neighbours 4 Si at 2.44 Å, 4 Mn at 2.44 Å, 6 Co at 2.82 Å
Co ×4 at 0.7500 0.2500 0.2500; neighbours 4 Si at 2.44 Å, 10 Mn at 2.44–2.82 Å
Si ×4 at 0.5000 0.0000 0.5000; neighbours 4 Co at 2.44 Å, 10 Mn at 2.44–2.82 Å
Volume 45.0 Å³ per formula unit, formation energy −1.32 eV per formula unit
Same arrangement of atoms: Fe2NiSi, W2FePb, Li2AgIn, Li2PdAl

Li6CuMn3P6O24
Space group P1 (No. 1), 40 atoms in the conventional cell
Cell: a = 8.181 Å, b = 8.254 Å, c = 8.310 Å, α = 114.33 °, β = 93.71 °, γ = 118.39 °
Li ×1 at 0.9476 0.9861 0.9952; neighbours 4 O at 1.96–2.40 Å
Li ×1 at 0.0702 0.4255 0.1715; neighbours 4 O at 1.90–2.26 Å
Li ×1 at 0.4816 0.1514 0.4458; neighbours 3 O at 1.95–1.99 Å
Li ×1 at 0.9532 0.6346 0.8722; neighbours 4 O at 1.94–2.09 Å
Li ×1 at 0.2131 0.0986 0.7031; neighbours 4 O at 1.90–2.36 Å
Li ×1 at 0.6068 0.8232 0.6369; neighbours 4 O at 1.95–2.11 Å
Mn ×1 at 0.1767 0.3115 0.4613; neighbours 5 O at 1.86–2.09 Å
Mn ×1 at 0.3523 0.7177 0.0768; neighbours 6 O at 1.84–1.92 Å
Mn ×1 at 0.6511 0.2787 0.9402; neighbours 6 O at 1.86–2.20 Å
Cu ×1 at 0.8577 0.6347 0.4757; neighbours 5 O at 1.92–2.39 Å
P ×1 at 0.7375 0.1646 0.2408; neighbours 4 O at 1.52–1.56 Å
P ×1 at 0.0461 0.7859 0.2516; neighbours 4 O at 1.50–1.58 Å
P ×1 at 0.4507 0.4693 0.2395; neighbours 4 O at 1.50–1.55 Å
P ×1 at 0.5556 0.5329 0.7865; neighbours 4 O at 1.50–1.57 Å
P ×1 at 0.9797 0.2532 0.7826; neighbours 4 O at 1.51–1.56 Å
P ×1 at 0.2646 0.7917 0.7397; neighbours 4 O at 1.52–1.56 Å
O ×1 at 0.3186 0.8383 0.9439; neighbours 1 P at 1.56 Å, 1 Mn at 1.85 Å
O ×1 at 0.4384 0.5682 0.9166; neighbours 1 P at 1.52 Å, 1 Mn at 1.84 Å
O ×1 at 0.9571 0.2394 0.2811; neighbours 1 P at 1.56 Å, 1 Mn at 1.93 Å, 2 Li at 1.99–2.40 Å
O ×1 at 0.0835 0.4936 0.9337; neighbours 1 P at 1.56 Å, 1 Mn at 1.91 Å, 2 Li at 2.09–2.26 Å
O ×1 at 0.6110 0.9493 0.2320; neighbours 1 P at 1.54 Å, 1 Mn at 1.89 Å
O ×1 at 0.7057 0.3231 0.3884; neighbours 1 P at 1.52 Å, 1 Li at 1.95 Å, 1 Cu at 2.00 Å
O ×1 at 0.9827 0.8465 0.1236; neighbours 1 P at 1.50 Å, 2 Li at 1.96–2.00 Å
O ×1 at 0.2656 0.8538 0.2658; neighbours 1 P at 1.58 Å, 1 Mn at 1.92 Å, 1 Li at 1.97 Å
O ×1 at 0.3442 0.5716 0.2056; neighbours 1 P at 1.55 Å, 1 Mn at 1.90 Å, 1 Li at 1.90 Å
O ×1 at 0.3935 0.3332 0.5975; neighbours 1 P at 1.57 Å, 1 Mn at 1.93 Å, 2 Li at 1.99–2.36 Å
O ×1 at 0.6987 0.7282 0.7803; neighbours 1 P at 1.50 Å, 2 Li at 1.95–2.03 Å
O ×1 at 0.0170 0.2405 0.6027; neighbours 1 P at 1.52 Å, 1 Mn at 1.86 Å
O ×1 at 0.0463 0.8920 0.4525; neighbours 1 P at 1.53 Å, 1 Li at 1.90 Å, 1 Cu at 2.05 Å
O ×1 at 0.2960 0.2978 0.2753; neighbours 1 P at 1.54 Å, 1 Mn at 1.87 Å
O ×1 at 0.6340 0.6448 0.4094; neighbours 1 P at 1.52 Å, 1 Cu at 1.93 Å, 1 Li at 1.97 Å
O ×1 at 0.6726 0.4468 0.8326; neighbours 1 P at 1.55 Å, 1 Mn at 1.89 Å, 1 Li at 1.97 Å
O ×1 at 0.7589 0.1572 0.7530; neighbours 1 P at 1.54 Å, 1 Mn at 1.98 Å, 1 Li at 2.11 Å
O ×1 at 0.0480 0.1459 0.8525; neighbours 1 P at 1.51 Å, 2 Li at 1.96–2.05 Å
O ×1 at 0.3184 0.6426 0.6113; neighbours 1 P at 1.53 Å, 1 Li at 2.04 Å, 1 Mn at 2.09 Å
O ×1 at 0.3743 0.0022 0.7421; neighbours 1 P at 1.52 Å, 1 Li at 1.91 Å, 1 Mn at 2.13 Å
O ×1 at 0.9166 0.5454 0.1828; neighbours 1 P at 1.54 Å, 1 Li at 1.92 Å, 1 Mn at 2.20 Å, 1 Cu at 2.39 Å
O ×1 at 0.0419 0.6922 0.6798; neighbours 1 P at 1.54 Å, 1 Cu at 1.92 Å, 1 Li at 1.94 Å
O ×1 at 0.4951 0.3554 0.0722; neighbours 1 P at 1.50 Å, 1 Mn at 1.90 Å
O ×1 at 0.6865 0.1326 0.0458; neighbours 1 P at 1.53 Å, 1 Mn at 1.86 Å
Volume 425.4 Å³ per formula unit, formation energy −94.66 eV per formula unit

Mg6CeHfO8
Space group Cm (No. 8), 32 atoms in the conventional cell
Cell: a = 5.893 Å, b = 5.893 Å, c = 11.514 Å, β = 90.19 °
Ce ×2 at 0.4970 0.5000 0.9895; neighbours 4 O at 2.40 Å
Hf ×2 at 0.4999 0.5000 0.4803; neighbours 6 O at 2.02–2.12 Å
Mg ×2 at 0.9974 0.5000 0.0978; neighbours 5 O at 2.08–2.10 Å
Mg ×2 at 0.9999 0.5000 0.4771; neighbours 6 O at 2.00–2.27 Å
Mg ×4 at 0.2485 0.2505 0.2698; neighbours 6 O at 2.03–2.21 Å
Mg ×4 at 0.7515 0.7512 0.7109; neighbours 4 O at 2.17–2.20 Å
O ×2 at 0.4987 0.5000 0.2963; neighbours 4 Mg at 2.10 Å, 1 Hf at 2.12 Å
O ×2 at 0.5013 0.5000 0.6556; neighbours 1 Hf at 2.02 Å, 4 Mg at 2.17 Å
O ×2 at 0.9986 0.5000 0.2802; neighbours 6 Mg at 2.09–2.27 Å
O ×2 at 0.0011 0.5000 0.6510; neighbours 5 Mg at 2.00–2.20 Å
O ×4 at 0.2475 0.2502 0.0933; neighbours 3 Mg at 2.03–2.08 Å, 2 Ce at 2.40 Å
O ×4 at 0.7498 0.7508 0.4621; neighbours 3 Mg at 2.09–2.21 Å, 2 Hf at 2.09 Å
Volume 199.9 Å³ per formula unit, formation energy −45.86 eV per formula unit

Li4VW2TeO12
Space group P1 (No. 1), 20 atoms in the conventional cell
Cell: a = 5.026 Å, b = 5.472 Å, c = 7.810 Å, α = 97.19 °, β = 91.16 °, γ = 90.19 °
Li ×1 at 0.0125 0.5787 0.7293; neighbours 6 O at 1.95–2.44 Å
Li ×1 at 0.5143 0.0627 0.1794; neighbours 5 O at 1.96–2.22 Å
Li ×1 at 0.9955 0.5651 0.1866; neighbours 5 O at 1.93–2.33 Å
Li ×1 at 0.4668 0.0929 0.7287; neighbours 5 O at 1.95–2.23 Å
V ×1 at 0.9805 0.0020 0.9789; neighbours 6 O at 1.66–2.35 Å
Te ×1 at 0.4997 0.5367 0.4747; neighbours 3 O at 1.86–1.93 Å
W ×1 at 0.0052 0.0104 0.4677; neighbours 6 O at 1.76–2.57 Å
W ×1 at 0.5098 0.5003 0.9917; neighbours 6 O at 1.77–2.14 Å
O ×1 at 0.3080 0.8184 0.5764; neighbours 1 Te at 1.92 Å, 2 Li at 1.95–2.41 Å, 1 W at 2.08 Å
O ×1 at 0.1459 0.0112 0.2631; neighbours 1 W at 1.76 Å, 1 Li at 2.01 Å, 1 V at 2.35 Å
O ×1 at 0.2992 0.2022 0.9609; neighbours 1 W at 1.93 Å, 1 V at 1.95 Å, 2 Li at 2.04–2.22 Å
O ×1 at 0.1379 0.2759 0.5980; neighbours 1 W at 1.79 Å, 2 Li at 1.95–2.23 Å
O ×1 at 0.7842 0.2879 0.0836; neighbours 2 Li at 1.93–2.04 Å, 1 V at 1.95 Å, 1 W at 1.99 Å
O ×1 at 0.3659 0.5324 0.2500; neighbours 1 Te at 1.86 Å, 1 Li at 1.93 Å, 1 W at 2.14 Å
O ×1 at 0.6478 0.4583 0.7835; neighbours 1 W at 1.77 Å, 2 Li at 2.02–2.18 Å
O ×1 at 0.2135 0.6934 0.9521; neighbours 1 W at 1.87 Å, 2 Li at 2.02–2.33 Å, 1 V at 2.05 Å
O ×1 at 0.8526 0.6646 0.4459; neighbours 1 Te at 1.93 Å, 1 W at 2.03 Å, 2 Li at 2.17–2.44 Å
O ×1 at 0.7197 0.7798 0.0765; neighbours 1 W at 1.90 Å, 2 Li at 1.96–2.06 Å, 1 V at 2.01 Å
O ×1 at 0.8635 0.9635 0.7768; neighbours 1 V at 1.66 Å, 2 Li at 2.16–2.23 Å, 1 W at 2.57 Å
O ×1 at 0.6775 0.1061 0.4250; neighbours 1 W at 1.77 Å, 1 Li at 2.06 Å
Volume 213.1 Å³ per formula unit, formation energy −43.31 eV per formula unit